QHg, Q = Ce, Pr, Nd, Gd, Tb, Dy, Ho and Tm, space group Pm-3m (No. 221) (computed, ±1.2 kcal/mol per atom)

compound: CeHg, PrHg, NdHg, GdHg, TbHg, DyHg, HoHg, TmHg
a (Å): 3.810, 3.777, 3.758, 3.693, 3.672, 3.655, 3.640, 3.618
volume per formula unit (Å³): 55.3, 53.9, 53.1, 50.4, 49.5, 48.8, 48.2, 47.4
Q–Hg distance (Å): 3.30, 3.27, 3.25, 3.20, 3.18, 3.17, 3.15, 3.13
energy of formation (kcal/mol): -27, -29, -29, -30, -30, -30, -30, -30

---

Hg2J2, J = Cl, Br and I, space group I4/mmm (No. 139) (±0.03 eV/atom)

compound  a (Å)  c (Å)   volume per formula unit (Å³)  J–Hg distance (Å)  formation energy from the elements (eV/atom)
Hg2Cl2    4.437  10.859  106.9                         2.42               -0.682
Hg2Br2    4.615  11.116  118.4                         2.54               -0.494
Hg2I2     4.876  11.626  138.2                         2.73               -0.298

---

Crystal structures (±0.07 eV/atom)

HgTe
Space group Pm-3m (No. 221), 2 atoms in the conventional cell
Cell: a = 3.714 Å
Hg ×1 at 0.5000 0.5000 0.5000
Te ×1 at 0.0000 0.0000 0.0000
Volume 51.2 Å³ per formula unit, formation energy 0.209 eV/atom
Same arrangement of atoms: PbSe, CsF, FeCl, LaSe

ZnHgTe2
Space group R3m (No. 160), 12 atoms in the conventional cell
Cell: a = 4.434 Å, c = 21.739 Å
Zn ×3 at 0.3333 0.6667 0.1679
Hg ×3 at 0.6667 0.3333 0.3317
Te ×3 at 0.6667 0.3333 0.2039
Te ×3 at 0.3333 0.6667 0.0468
Volume 123.4 Å³ per formula unit, formation energy -0.390 eV/atom
Same arrangement of atoms: B2CN, InGaP2, ZnMnSe2, MnCdTe2

ZnHg4Te5
Space group R3m (No. 160), 30 atoms in the conventional cell
Cell: a = 4.515 Å, c = 55.349 Å
Zn ×3 at 0.0000 0.0000 0.4005
Hg ×3 at 0.6667 0.3333 0.3352
Hg ×3 at 0.0000 0.0000 0.6005
Hg ×3 at 0.6667 0.3333 0.5325
Hg ×3 at 0.3333 0.6667 0.4643
Te ×3 at 0.3333 0.6667 0.6182
Te ×3 at 0.0000 0.0000 0.5502
Te ×3 at 0.6667 0.3333 0.4821
Te ×3 at 0.3333 0.6667 0.4138
Te ×3 at 0.0000 0.0000 0.3528
Volume 325.7 Å³ per formula unit, formation energy -0.274 eV/atom
Same arrangement of atoms: Cd4MnS5, InGa4Sb5

Th2Hg
Space group I4/mcm (No. 140), 12 atoms in the conventional cell
Cell: a = 7.644 Å, c = 5.962 Å
Th ×8 at 0.1547 0.6547 0.5000
Hg ×4 at 0.0000 0.0000 0.7500
Volume 87.1 Å³ per formula unit, formation energy -0.292 eV/atom
Same arrangement of atoms: FeSn2, Th2Ga, Ca2Mg, Zr2Al

Th3Hg
Space group I4/mmm (No. 139), 8 atoms in the conventional cell
Cell: a = 4.825 Å, c = 10.006 Å
Th ×4 at 0.0000 0.5000 0.2500
Th ×2 at 0.5000 0.5000 0.0000
Hg ×2 at 0.0000 0.0000 0.0000
Volume 116.5 Å³ per formula unit, formation energy -0.130 eV/atom
Same arrangement of atoms: Ac3Ti, Nd3Zn

ThHg3
Space group P-6m2 (No. 187), 4 atoms in the conventional cell
Cell: a = 3.491 Å, c = 9.517 Å
Th ×1 at 0.0000 0.0000 0.0000
Hg ×1 at 0.0000 0.0000 0.5000
Hg ×2 at 0.6667 0.3333 0.2701
Volume 100.5 Å³ per formula unit, formation energy -0.149 eV/atom

---

EHg2, E = Eu, Dy, Ho, Er and Yb, space group P6/mmm (No. 191) (±0.05 eV/atom)

compound  a (Å)  c (Å)  formation energy (eV/atom)
EuHg2     4.961  3.669  -0.621
DyHg2     4.816  3.410  -0.609
HoHg2     4.805  3.404  -0.596
ErHg2     4.796  3.391  -0.579
YbHg2     4.876  3.474  -0.581

---

Crystal structures (±0.05 eV per atom)

### Hg2TeS
Space group R3m (No. 160), 12 atoms in the conventional cell
Cell: a = 4.351 Å, c = 21.404 Å
Hg ×3 at 0.3333 0.6667 0.6750; neighbours 1 S at 2.52 Å, 3 Te at 2.75 Å
Hg ×3 at 0.6667 0.3333 0.8259; neighbours 3 S at 2.61 Å, 1 Te at 2.79 Å
Te ×3 at 0.6667 0.3333 0.9561; neighbours 4 Hg at 2.75–2.79 Å
S ×3 at 0.3333 0.6667 0.7926; neighbours 4 Hg at 2.52–2.61 Å
Volume 117.0 Å³ per formula unit, formation energy −0.70 eV per formula unit

---

### Hg3Sb
Space group I4/mmm (No. 139), 8 atoms in the conventional cell
Cell: a = 4.243 Å, c = 10.578 Å
Hg ×4 at 0.5000 0.0000 0.7500; neighbours 4 Hg at 3.00 Å
Hg ×2 at 0.5000 0.5000 0.0000; neighbours 4 Sb at 3.00 Å
Sb ×2 at 0.5000 0.5000 0.5000; neighbours 4 Hg at 3.00 Å
Volume 95.2 Å³ per formula unit, formation energy 0.44 eV per formula unit

---

### Hg3Sb
Space group P6_3/mmc (No. 194), 8 atoms in the conventional cell
Cell: a = 6.251 Å, c = 5.655 Å
Hg ×6 at 0.3333 0.1667 0.7500; neighbours 4 Hg at 3.13 Å, 4 Sb at 3.13–3.35 Å
Sb ×2 at 0.6667 0.3333 0.2500; neighbours 12 Hg at 3.13–3.35 Å
Volume 95.7 Å³ per formula unit, formation energy 0.57 eV per formula unit

---

### ScHg3
Space group P6_3/mmc (No. 194), 8 atoms in the conventional cell
Cell: a = 6.297 Å, c = 4.766 Å
Sc ×2 at 0.6667 0.3333 0.7500; neighbours 12 Hg at 2.99–3.15 Å
Hg ×6 at 0.6631 0.8315 0.7500; neighbours 4 Sc at 2.99–3.15 Å, 8 Hg at 3.01–3.18 Å
Volume 81.8 Å³ per formula unit, formation energy −1.52 eV per formula unit

---

### Sc3Hg
Space group Pm-3m (No. 221), 4 atoms in the conventional cell
Cell: a = 4.436 Å
Sc ×3 at 0.0000 0.5000 0.5000; neighbours 8 Sc at 3.14 Å, 4 Hg at 3.14 Å
Hg ×1 at 0.0000 0.0000 0.0000; neighbours 12 Sc at 3.14 Å
Volume 87.3 Å³ per formula unit, formation energy −1.14 eV per formula unit

---

### Sc3Hg
Space group P6_3/mmc (No. 194), 8 atoms in the conventional cell
Cell: a = 6.302 Å, c = 5.101 Å
Sc ×6 at 0.1700 0.3400 0.2500; neighbours 8 Sc at 3.09–3.21 Å, 4 Hg at 3.11–3.15 Å
Hg ×2 at 0.3333 0.6667 0.7500; neighbours 12 Sc at 3.11–3.15 Å
Volume 87.7 Å³ per formula unit, formation energy −1.19 eV per formula unit

---

### Sc2TcHg
Space group Fm-3m (No. 225), 16 atoms in the conventional cell
Cell: a = 6.661 Å
Sc ×8 at 0.2500 0.7500 0.2500; neighbours 4 Tc at 2.88 Å, 4 Hg at 2.88 Å, 6 Sc at 3.33 Å
Tc ×4 at 0.5000 0.5000 0.5000; neighbours 8 Sc at 2.88 Å, 6 Hg at 3.33 Å
Hg ×4 at 0.0000 0.0000 0.0000; neighbours 8 Sc at 2.88 Å, 6 Tc at 3.33 Å
Volume 73.9 Å³ per formula unit, formation energy −1.36 eV per formula unit

---

### ScW2Hg
Space group Fm-3m (No. 225), 16 atoms in the conventional cell
Cell: a = 6.562 Å
Sc ×4 at 0.0000 0.5000 0.0000; neighbours 8 W at 2.84 Å, 6 Hg at 3.28 Å
Hg ×4 at 0.5000 0.5000 0.0000; neighbours 8 W at 2.84 Å, 6 Sc at 3.28 Å
W ×8 at 0.7500 0.7500 0.7500; neighbours 4 Sc at 2.84 Å, 4 Hg at 2.84 Å, 6 W at 3.28 Å
Volume 70.6 Å³ per formula unit, formation energy 3.61 eV per formula unit

---

E3Hg, E = Sc, Ti, Mn and Ni, space group Pm-3m (No. 221)

compound: Sc3Hg, Ti3Hg, Mn3Hg, Ni3Hg
a (Å): 4.436, 4.115, 4.031, 3.710
volume per formula unit (Å³): 87.3, 69.7, 65.5, 51.1
E–Hg distance (Å): 3.14, 2.91, 2.85, 2.62
formation energy from the elements (eV per formula unit): −1.14, −0.57, 0.23, 0.36

---

Crystal structures (±1.2 kcal/mol per atom)

TbYHg2
Space group Fm-3m (No. 225), 16 atoms in the conventional cell
Cell: a = 7.339 Å
Tb ×4 at 0.0000 0.5000 0.5000
Y ×4 at 0.0000 0.5000 0.0000
Hg ×8 at 0.7500 0.7500 0.7500
Volume 98.8 Å³ per formula unit, formation energy −60 kcal/mol
Same arrangement of atoms: LiErIn2, LuAgHg2, Be2PdCu, AcEuZn2

YbTbHg2
Space group Fm-3m (No. 225), 16 atoms in the conventional cell
Cell: a = 7.370 Å
Tb ×4 at 0.5000 0.5000 0.5000
Yb ×4 at 0.0000 0.0000 0.0000
Hg ×8 at 0.7500 0.7500 0.2500
Volume 100.1 Å³ per formula unit, formation energy −59 kcal/mol
Same arrangement of atoms: CaPrHg2, HoLuZn2, Mg2LaSm, YbErPt2

HgTe
Space group I-4m2 (No. 119), 4 atoms in the conventional cell
Cell: a = 5.780 Å, c = 3.177 Å
Hg ×2 at 0.0000 0.0000 0.5000
Te ×2 at 0.5000 0.0000 0.7500
Volume 53.1 Å³ per formula unit, formation energy −1 kcal/mol
Same arrangement of atoms: InSb

HgTe
Space group Fm-3m (No. 225), 8 atoms in the conventional cell
Cell: a = 6.000 Å
Hg ×4 at 0.0000 0.0000 0.0000
Te ×4 at 0.0000 0.5000 0.0000
Volume 54.0 Å³ per formula unit, formation energy −4 kcal/mol
Same arrangement of atoms: CuI, NdSe, CuTe, CeN

HgTe
Space group P3_221 (No. 154), 6 atoms in the conventional cell
Cell: a = 4.495 Å, c = 10.198 Å
Hg ×3 at 0.6472 0.6472 0.0000
Te ×3 at 0.5338 0.5338 0.5000
Volume 59.5 Å³ per formula unit, formation energy −8 kcal/mol

HgTe
Space group F-43m (No. 216), 8 atoms in the conventional cell
Cell: a = 6.461 Å
Hg ×4 at 0.2500 0.2500 0.2500
Te ×4 at 0.5000 0.5000 0.5000
Volume 67.4 Å³ per formula unit, formation energy −9 kcal/mol
Same arrangement of atoms: PtN, MnAs, CoN, ZrN

---

LHg, L = Mg, Ca and Sr, space group Pm-3m (No. 221)

compound,a (Å),volume per formula unit (Å³),formation energy from the elements (kcal/mol)
MgHg,3.420,40.0,-14
CaHg,3.732,52.0,-27
SrHg,3.929,60.7,-27